## Crystal structures (computed, from a machine-learned potential, ±5 kJ/mol per atom)

ZrCo2Zn20
Space group Fd-3m (No. 227), 184 atoms in the conventional cell
Cell: a = 13.824 Å
Zr ×8; neighbours 16 Zn at 2.99–3.04 Å
Zn ×96; neighbours 10 Zn at 2.55–2.94 Å, 1 Co at 2.70 Å, 1 Zr at 3.04 Å
Zn ×48; neighbours 2 Co at 2.45 Å, 10 Zn at 2.61–2.73 Å
Zn ×16; neighbours 12 Zn at 2.94 Å, 2 Zr at 2.99 Å
Co ×16; neighbours 12 Zn at 2.45–2.70 Å
Volume 330.2 Å³ per formula unit, formation energy -387 kJ/mol

---

PrFeGe2O7
Space group P2_1/c (No. 14), 44 atoms in the conventional cell
Cell: a = 7.208 Å, b = 6.614 Å, c = 12.948 Å, β = 117.20 °
Pr ×4; neighbours 9 O at 2.35–2.69 Å
Fe ×4; neighbours 5 O at 1.90–2.02 Å
Ge ×4; neighbours 4 O at 1.71–1.77 Å
Ge ×4; neighbours 4 O at 1.74–1.79 Å
O ×4; neighbours 1 Ge at 1.74 Å, 1 Fe at 1.99 Å, 1 Pr at 2.64 Å
O ×4; neighbours 1 Ge at 1.73 Å, 1 Fe at 1.90 Å, 1 Pr at 2.37 Å
O ×4; neighbours 2 Ge at 1.77–1.79 Å, 1 Pr at 2.69 Å
O ×4; neighbours 1 Ge at 1.77 Å, 1 Fe at 1.96 Å, 2 Pr at 2.55–2.64 Å
O ×4; neighbours 1 Ge at 1.71 Å, 2 Pr at 2.35–2.45 Å
O ×4; neighbours 1 Ge at 1.74 Å, 1 Fe at 2.02 Å, 1 Pr at 2.48 Å
O ×4; neighbours 1 Ge at 1.75 Å, 1 Fe at 1.90 Å, 1 Pr at 2.53 Å
Volume 137.3 Å³ per formula unit, formation energy -2538 kJ/mol

---

SmDyHg2
Space group Fm-3m (No. 225), 16 atoms in the conventional cell
Cell: a = 7.386 Å
Sm ×4; neighbours 8 Hg at 3.20 Å, 6 Dy at 3.69 Å
Dy ×4; neighbours 8 Hg at 3.20 Å, 6 Sm at 3.69 Å
Hg ×8; neighbours 4 Dy at 3.20 Å, 4 Sm at 3.20 Å
Volume 100.7 Å³ per formula unit, formation energy -252 kJ/mol

---

MnPO4
Space group C2/c (No. 15), 96 atoms in the conventional cell
Cell: a = 17.561 Å, b = 4.801 Å, c = 15.068 Å, β = 118.61 °
Mn ×8; neighbours 5 O at 1.84–2.08 Å
Mn ×4; neighbours 4 O at 1.84–1.93 Å
Mn ×4; neighbours 6 O at 1.88–2.19 Å
P ×8; neighbours 4 O at 1.45–1.62 Å
P ×8; neighbours 4 O at 1.51–1.58 Å
O ×8; neighbours 1 P at 1.55 Å, 1 Mn at 1.84 Å
O ×8; neighbours 1 P at 1.51 Å, 1 Mn at 1.84 Å
O ×8; neighbours 1 P at 1.53 Å, 1 Mn at 2.08 Å
O ×8; neighbours 1 P at 1.62 Å, 2 Mn at 1.93–1.96 Å
O ×8; neighbours 1 P at 1.54 Å, 1 Mn at 1.88 Å
O ×8; neighbours 1 P at 1.58 Å, 2 Mn at 1.98–2.13 Å
O ×8; neighbours 1 P at 1.59 Å, 2 Mn at 1.89–2.19 Å
O ×8; neighbours 1 P at 1.45 Å
Volume 69.7 Å³ per formula unit, formation energy -1264 kJ/mol

---

Y3WB7
Space group Cmcm (No. 63), 44 atoms in the conventional cell
Cell: a = 3.456 Å, b = 15.924 Å, c = 9.441 Å
Y ×8; neighbours 11 B at 2.64–2.73 Å, 2 W at 3.05–3.11 Å, 7 Y at 3.44–3.65 Å
Y ×4; neighbours 11 B at 2.64–3.36 Å, 1 W at 3.03 Å, 8 Y at 3.44–3.65 Å
B ×4; neighbours 2 B at 1.81 Å, 2 W at 2.33 Å, 5 Y at 2.67–3.36 Å
B ×8; neighbours 3 B at 1.81–1.90 Å, 2 W at 2.34 Å, 4 Y at 2.64–2.67 Å
B ×8; neighbours 3 B at 1.84–1.94 Å, 2 W at 2.36 Å, 4 Y at 2.64 Å
B ×8; neighbours 3 B at 1.84–1.97 Å, 6 Y at 2.65–2.73 Å
W ×4; neighbours 10 B at 2.33–2.36 Å, 5 Y at 3.03–3.11 Å, 2 W at 3.46 Å
Volume 129.9 Å³ per formula unit, formation energy -690 kJ/mol

---

TmNi4Al
Space group P-6m2 (No. 187), 6 atoms in the conventional cell
Cell: a = 4.999 Å, c = 3.855 Å
Tm ×1; neighbours 3 Al at 2.89 Å, 15 Ni at 2.89–3.16 Å, 2 Tm at 3.85 Å
Al ×1; neighbours 9 Ni at 2.42–2.89 Å, 3 Tm at 2.89 Å
Ni ×1; neighbours 6 Ni at 2.40 Å, 3 Al at 2.89 Å, 3 Tm at 2.89 Å
Ni ×3; neighbours 6 Ni at 2.40–2.53 Å, 2 Al at 2.42 Å, 4 Tm at 3.16 Å
Volume 83.4 Å³ per formula unit, formation energy -259 kJ/mol


## Crystal structures (±0.07 eV/atom)

MgZrZn2
Space group Fm-3m (No. 225), 16 atoms in the conventional cell
Cell: a = 6.548 Å
Mg ×4 at 0.0000 0.5000 0.0000; neighbours 8 Zn at 2.84 Å, 6 Zr at 3.27 Å
Zr ×4 at 0.5000 0.0000 0.5000; neighbours 8 Zn at 2.84 Å, 6 Mg at 3.27 Å
Zn ×8 at 0.7500 0.2500 0.2500; neighbours 4 Mg at 2.84 Å, 4 Zr at 2.84 Å
Volume 70.2 Å³ per formula unit, formation energy -0.184 eV/atom

---

Ac2CuGe
Space group Fm-3m (No. 225), 16 atoms in the conventional cell
Cell: a = 7.630 Å
Ac ×8 at 0.2500 0.2500 0.2500; neighbours 4 Ge at 3.30 Å, 4 Cu at 3.30 Å, 6 Ac at 3.81 Å
Cu ×4 at 0.0000 0.0000 0.0000; neighbours 8 Ac at 3.30 Å
Ge ×4 at 0.5000 0.5000 0.5000; neighbours 8 Ac at 3.30 Å
Volume 111.0 Å³ per formula unit, formation energy -0.399 eV/atom

---

Tb3Co11B4
Space group P6/mmm (No. 191), 18 atoms in the conventional cell
Cell: a = 5.040 Å, c = 9.740 Å
Tb ×1 at 0.0000 0.0000 0.0000; neighbours 18 Co at 2.91–3.20 Å, 2 Tb at 3.33 Å
Tb ×2 at 0.0000 0.0000 0.6582; neighbours 12 Co at 2.86–2.95 Å, 6 B at 2.91 Å, 2 Tb at 3.08–3.33 Å
Co ×2 at 0.6667 0.3333 0.0000; neighbours 9 Co at 2.45–2.91 Å, 3 Tb at 2.91 Å
Co ×3 at 0.5000 0.5000 0.5000; neighbours 4 B at 2.06 Å, 6 Co at 2.52–2.90 Å, 4 Tb at 2.95 Å
Co ×6 at 0.5000 0.5000 0.7977; neighbours 2 B at 2.05 Å, 7 Co at 2.45–2.90 Å, 4 Tb at 2.86–3.20 Å
B ×4 at 0.6667 0.3333 0.6501; neighbours 6 Co at 2.05–2.06 Å, 3 Tb at 2.91 Å
Volume 214.3 Å³ per formula unit, formation energy -0.333 eV/atom

---

Mn2GeS4
Space group Pnma (No. 62), 28 atoms in the conventional cell
Cell: a = 12.761 Å, b = 7.424 Å, c = 6.013 Å
Mn ×4 at 0.2709 0.2500 0.0070; neighbours 6 S at 2.54–2.66 Å
Mn ×4 at 0.0000 0.0000 0.0000; neighbours 6 S at 2.57–2.62 Å
Ge ×4 at 0.9098 0.7500 0.4140; neighbours 4 S at 2.18–2.23 Å
S ×8 at 0.8320 0.9822 0.2491; neighbours 1 Ge at 2.22 Å, 3 Mn at 2.59–2.66 Å
S ×4 at 0.5683 0.7500 0.2414; neighbours 1 Ge at 2.23 Å, 3 Mn at 2.54–2.57 Å
S ×4 at 0.5932 0.2500 0.2768; neighbours 1 Ge at 2.18 Å, 3 Mn at 2.58–2.61 Å
Volume 142.4 Å³ per formula unit, formation energy -0.879 eV/atom

---

Rb2Ti2P3O12
Space group P2_12_12_1 (No. 19), 76 atoms in the conventional cell
Cell: a = 9.889 Å, b = 9.956 Å, c = 9.962 Å
Rb ×4 at 0.5407 0.5402 0.5398; neighbours 15 O at 2.91–3.62 Å
Rb ×4 at 0.3191 0.3250 0.3226; neighbours 15 O at 2.85–3.58 Å
Ti ×4 at 0.1068 0.1086 0.1076; neighbours 6 O at 1.91–1.96 Å
Ti ×4 at 0.8373 0.8324 0.8348; neighbours 6 O at 1.97–2.07 Å
P ×4 at 0.7061 0.8741 0.5179; neighbours 4 O at 1.51–1.55 Å
P ×4 at 0.5217 0.7048 0.8727; neighbours 4 O at 1.52–1.54 Å
P ×4 at 0.8734 0.5162 0.7028; neighbours 4 O at 1.50–1.54 Å
O ×4 at 0.5551 0.8339 0.5126; neighbours 1 P at 1.55 Å, 1 Ti at 1.95 Å, 2 Rb at 2.94–3.57 Å
O ×4 at 0.5137 0.5553 0.8334; neighbours 1 P at 1.54 Å, 1 Ti at 1.96 Å, 2 Rb at 2.94–3.50 Å
O ×4 at 0.8329 0.5125 0.5533; neighbours 1 P at 1.54 Å, 1 Ti at 1.96 Å, 2 Rb at 2.91–3.58 Å
O ×4 at 0.7530 0.8970 0.6600; neighbours 1 P at 1.51 Å, 1 Ti at 2.04 Å, 2 Rb at 2.85–3.53 Å
O ×4 at 0.6674 0.7484 0.8937; neighbours 1 P at 1.52 Å, 1 Ti at 1.97 Å, 2 Rb at 2.93–3.62 Å
O ×4 at 0.9009 0.6564 0.7519; neighbours 1 P at 1.50 Å, 1 Ti at 2.04 Å, 2 Rb at 2.86–3.52 Å
O ×4 at 0.0026 0.9276 0.7737; neighbours 1 P at 1.53 Å, 1 Ti at 1.99 Å, 3 Rb at 3.11–3.21 Å
O ×4 at 0.7675 0.0033 0.9315; neighbours 1 P at 1.52 Å, 1 Ti at 2.07 Å, 3 Rb at 3.08–3.14 Å
O ×4 at 0.9393 0.7657 0.0024; neighbours 1 P at 1.52 Å, 1 Ti at 2.06 Å, 3 Rb at 3.08–3.15 Å
O ×4 at 0.2859 0.7436 0.5468; neighbours 1 P at 1.55 Å, 1 Ti at 1.91 Å, 3 Rb at 3.02–3.35 Å
O ×4 at 0.5419 0.2859 0.7432; neighbours 1 P at 1.54 Å, 1 Ti at 1.93 Å, 3 Rb at 3.03–3.37 Å
O ×4 at 0.7433 0.5483 0.2828; neighbours 1 P at 1.54 Å, 1 Ti at 1.94 Å, 3 Rb at 3.01–3.35 Å
Volume 245.2 Å³ per formula unit, formation energy -2.841 eV/atom

---

KFeP2O7
Space group P2_1/c (No. 14), 44 atoms in the conventional cell
Cell: a = 7.306 Å, b = 9.990 Å, c = 8.186 Å, β = 106.64 °
K ×4 at 0.6751 0.6782 0.5533; neighbours 10 O at 2.71–3.23 Å
Fe ×4 at 0.7351 0.4005 0.2614; neighbours 6 O at 1.94–2.01 Å
P ×4 at 0.9436 0.3616 0.6923; neighbours 4 O at 1.51–1.61 Å
P ×4 at 0.6346 0.0958 0.3309; neighbours 4 O at 1.49–1.60 Å
O ×4 at 0.8445 0.4384 0.8177; neighbours 2 P at 1.60 Å, 1 K at 3.23 Å
O ×4 at 0.5805 0.2664 0.7535; neighbours 1 P at 1.52 Å, 1 Fe at 2.00 Å, 2 K at 2.72–2.91 Å
O ×4 at 0.1433 0.4186 0.7310; neighbours 1 P at 1.51 Å, 1 Fe at 2.01 Å, 2 K at 3.05–3.14 Å
O ×4 at 0.6433 0.4095 0.0150; neighbours 1 P at 1.49 Å, 1 Fe at 1.94 Å, 1 K at 3.21 Å
O ×4 at 0.8197 0.3920 0.5147; neighbours 1 P at 1.51 Å, 1 Fe at 1.99 Å, 1 K at 3.09 Å
O ×4 at 0.5038 0.5079 0.7217; neighbours 1 P at 1.52 Å, 1 Fe at 2.01 Å, 2 K at 2.71–2.92 Å
O ×4 at 0.9544 0.2146 0.7430; neighbours 1 P at 1.52 Å, 1 Fe at 2.01 Å, 1 K at 2.77 Å
Volume 143.1 Å³ per formula unit, formation energy -2.431 eV/atom

---

KCeHfSnO6
Space group F-43m (No. 216), 40 atoms in the conventional cell
Cell: a = 8.105 Å
K ×4 at 0.0000 0.5000 0.5000; neighbours 12 O at 2.87 Å
Ce ×4 at 0.5000 0.5000 0.5000; neighbours 12 O at 2.87 Å
Hf ×4 at 0.2500 0.2500 0.2500; neighbours 6 O at 2.04 Å
Sn ×4 at 0.7500 0.7500 0.7500; neighbours 6 O at 2.01 Å
O ×24 at 0.9985 0.7500 0.7500; neighbours 1 Sn at 2.01 Å, 1 Hf at 2.04 Å, 2 K at 2.87 Å, 2 Ce at 2.87 Å
Volume 133.1 Å³ per formula unit, formation energy -2.935 eV/atom

---

Rb4Fe2O5
Space group C2/c (No. 15), 44 atoms in the conventional cell
Cell: a = 7.066 Å, b = 17.411 Å, c = 7.214 Å, β = 104.33 °
Rb ×4 at 0.5000 0.9620 0.2500; neighbours 6 O at 2.73–3.19 Å
Rb ×4 at 0.5000 0.5224 0.2500; neighbours 8 O at 2.93–3.46 Å
Rb ×8 at 0.6466 0.8204 0.6138; neighbours 6 O at 2.71–3.07 Å
Fe ×8 at 0.6495 0.6543 0.9038; neighbours 4 O at 1.80–1.93 Å, 1 Fe at 2.66 Å
O ×8 at 0.2827 0.9234 0.5430; neighbours 1 Fe at 1.80 Å, 6 Rb at 2.73–3.07 Å
O ×8 at 0.6297 0.6482 0.6325; neighbours 2 Fe at 1.93 Å, 5 Rb at 2.71–3.46 Å
O ×4 at 0.2500 0.7500 0.5000; neighbours 2 Fe at 1.88 Å, 4 Rb at 2.97–2.98 Å
Volume 215.0 Å³ per formula unit, formation energy -1.682 eV/atom


## Crystal structures (±0.03 eV/atom)

Na4ZnZrSi2SO12
Space group P1 (No. 1), 42 atoms in the conventional cell
Cell: a = 8.715 Å, b = 9.038 Å, c = 9.071 Å, α = 61.95 °, β = 61.46 °, γ = 61.52 °
Na ×1 at 0.2265 0.9287 0.6269
Na ×1 at 0.9191 0.6128 0.2383
Na ×1 at 0.6047 0.2168 0.8202
Na ×1 at 0.1618 0.3545 0.7168
Na ×1 at 0.3829 0.7346 0.0937
Na ×1 at 0.7230 0.1316 0.4050
Na ×1 at 0.5117 0.4954 0.4764
Na ×1 at 0.9808 0.0181 0.9687
Zr ×1 at 0.6498 0.6365 0.6623
Zr ×1 at 0.1372 0.1628 0.1338
Zn ×1 at 0.3469 0.3595 0.3035
Zn ×1 at 0.8471 0.7981 0.8812
Si ×1 at 0.2440 0.5530 0.9335
Si ×1 at 0.9650 0.2673 0.5352
Si ×1 at 0.4631 0.0218 0.7773
Si ×1 at 0.7457 0.4466 0.0694
S ×1 at 0.5502 0.9559 0.2643
S ×1 at 0.0352 0.7713 0.4586
O ×1 at 0.2529 0.5394 0.1126
O ×1 at 0.5273 0.0955 0.3197
O ×1 at 0.1471 0.2995 0.5045
O ×1 at 0.6023 0.9286 0.8868
O ×1 at 0.9443 0.8667 0.5854
O ×1 at 0.8159 0.5766 0.0746
O ×1 at 0.7309 0.5149 0.8701
O ×1 at 0.4906 0.8764 0.6978
O ×1 at 0.8972 0.7179 0.4593
O ×1 at 0.3979 0.0159 0.1984
O ×1 at 0.0105 0.2132 0.3633
O ×1 at 0.2123 0.3732 0.9644
O ×1 at 0.5527 0.4383 0.2291
O ×1 at 0.4825 0.2086 0.6341
O ×1 at 0.1947 0.6180 0.4926
O ×1 at 0.7306 0.9161 0.1305
O ×1 at 0.9172 0.1189 0.7200
O ×1 at 0.0922 0.7400 0.8755
O ×1 at 0.4401 0.5448 0.7695
O ×1 at 0.5350 0.7930 0.4184
O ×1 at 0.7855 0.4509 0.5289
O ×1 at 0.2538 0.0522 0.9278
O ×1 at 0.0963 0.8920 0.2764
O ×1 at 0.8953 0.2439 0.0948
Volume 261.9 Å³ per formula unit, formation energy -2.550 eV/atom

Na4Zn3ZrSiS5O24
Space group P1 (No. 1), 114 atoms in the conventional cell
Cell: a = 8.719 Å, b = 8.767 Å, c = 22.147 Å, α = 87.97 °, β = 89.81 °, γ = 60.40 °
Na: neighbours 6 to 9 O at 2.26–3.03 Å
Zr: neighbours 6 O at 1.89–2.25 Å
Zn: neighbours 4 to 6 O at 1.85–2.32 Å
Si: neighbours 4 O at 1.58–1.69 Å
S: neighbours 4 O at 1.44–1.51 Å
O: neighbours 0 to 1 S at 1.44–1.51 Å, 0 to 1 Zn at 1.85–2.32 Å, 0 to 3 Na at 2.26–3.03 Å, 0 to 1 Si at 1.58–1.69 Å, 0 to 1 Zr at 1.89–2.25 Å
Volume 490.3 Å³ per formula unit, formation energy -2.074 eV/atom


## Na3ZnZrP3O12 polymorphs (±13 kJ/mol)

1) Cc, 251.5 Å³ per formula unit, relative energy 11.3 kJ/mol; a = 15.445 Å, b = 8.894 Å, c = 21.971 Å, β = 90.3 °
   Na: 6 to 8 O at 2.27–3.03 Å
   Zr: 6 O at 1.99–2.15 Å
   Zn: 6 O at 1.94–2.29 Å
   P: 4 O at 1.49–1.57 Å
   O: 1 P at 1.49–1.57 Å, 0 to 1 Zn at 1.94–2.29 Å, 0 to 3 Na at 2.27–3.03 Å, 0 to 1 Zr at 1.99–2.15 Å
2) Cc, 256.8 Å³ per formula unit, relative energy 0.0 kJ/mol; a = 15.334 Å, b = 8.887 Å, c = 9.027 Å, β = 123.4 °
   Na: 5 to 8 O at 2.28–2.78 Å
   Zr: 6 O at 2.03–2.11 Å
   Zn: 6 O at 1.98–2.18 Å
   P: 4 O at 1.50–1.56 Å
   O: 1 P at 1.50–1.56 Å, 0 to 1 Zn at 1.98–2.18 Å, 1 to 2 Na at 2.28–2.78 Å, 0 to 1 Zr at 2.03–2.11 Å